Relaxed crystal structures (calculated, from a machine-learned potential, ±0.05 eV/atom)

### Li2CdIn
Space group Fm-3m (No. 225), 16 atoms in the conventional cell
Cell: a = 6.578 Å
Li ×8 at 0.7500 0.2500 0.2500
Cd ×4 at 0.0000 0.0000 0.0000
In ×4 at 0.0000 0.0000 0.5000
Volume 71.2 Å³ per formula unit, formation energy −0.279 eV/atom

### Na10Mg4Nb4Si7S5O48
Space group P1 (No. 1), 234 atoms in the conventional cell
Cell: a = 8.870 Å, b = 15.246 Å, c = 21.888 Å, α = 89.30 °, β = 89.88 °, γ = 89.92 °
Na: neighbours 5 to 9 O at 2.18–3.04 Å
Mg: neighbours 6 O at 1.86–2.42 Å
Nb: neighbours 6 O at 1.82–2.24 Å
Si: neighbours 4 O at 1.54–1.74 Å
S: neighbours 4 O at 1.43–1.52 Å
O: neighbours 0 to 1 Si at 1.54–1.74 Å, 0 to 1 Mg at 1.86–2.42 Å, 0 to 4 Na at 2.18–3.04 Å, 0 to 1 S at 1.43–1.52 Å, 0 to 1 Nb at 1.82–2.24 Å
Volume 986.5 Å³ per formula unit, formation energy −2.479 eV/atom

Relaxed crystal structure (±1.2 kcal/mol per atom)

### Mg4Pt5Sn6
Space group R3m (No. 160), 45 atoms in the conventional cell
Cell: a = 4.429 Å, c = 54.498 Å
Mg ×3 at 0.6667 0.3333 0.6325
Mg ×3 at 0.3333 0.6667 0.5661
Mg ×3 at 0.0000 0.0000 0.4998
Mg ×3 at 0.6667 0.3333 0.4347
Sn ×3 at 0.0000 0.0000 0.4028
Sn ×3 at 0.6667 0.3333 0.5333
Sn ×3 at 0.3333 0.6667 0.4668
Sn ×3 at 0.3333 0.6667 0.6646
Sn ×3 at 0.0000 0.0000 0.5992
Sn ×3 at 0.3333 0.6667 0.3672
Pt ×3 at 0.3333 0.6667 0.6156
Pt ×3 at 0.0000 0.0000 0.5495
Pt ×3 at 0.6667 0.3333 0.4837
Pt ×3 at 0.3333 0.6667 0.4170
Pt ×3 at 0.0000 0.0000 0.3508
Volume 308.6 Å³ per formula unit, formation energy -221 kcal/mol